# Crystal structures (computed, machine-learned potential, ±0.07 eV per atom)

### RbU2H5C4O15
Space group P-1 (No. 2), 54 atoms in the conventional cell
Cell: a = 5.545 Å, b = 9.415 Å, c = 13.725 Å, α = 90.59 °, β = 90.16 °, γ = 97.62 °
Rb ×2 at 0.8777 0.3924 0.7459
U ×2 at 0.7134 0.2394 0.0927
U ×2 at 0.7238 0.2388 0.4103
H ×2 at 0.7275 0.8510 0.1917
H ×2 at 0.4680 0.1173 0.2527
H ×2 at 0.2858 0.1472 0.6985
H ×2 at 0.3771 0.8992 0.2361
H ×2 at 0.8553 0.0302 0.7892
C ×2 at 0.5396 0.4803 0.5511
C ×2 at 0.9726 0.9536 0.4541
C ×2 at 0.9884 0.9584 0.0473
C ×2 at 0.4572 0.5205 0.0506
O ×2 at 0.4422 0.1429 0.4462
O ×2 at 0.8869 0.0147 0.1172
O ×2 at 0.5186 0.4492 0.1207
O ×2 at 0.9993 0.3400 0.3705
O ×2 at 0.0117 0.6539 0.8710
O ×2 at 0.5643 0.8648 0.9433
O ×2 at 0.9529 0.1657 0.5474
O ×2 at 0.3876 0.8087 0.7501
O ×2 at 0.3278 0.6170 0.4447
O ×2 at 0.6491 0.7969 0.2450
O ×2 at 0.6666 0.3778 0.9456
O ×2 at 0.2701 0.9659 0.2590
O ×2 at 0.1449 0.9944 0.6120
O ×2 at 0.0728 0.8424 0.0498
O ×2 at 0.4652 0.5483 0.6211
Volume 355.1 Å³ per formula unit, formation energy -50.97 eV per formula unit

### ReHC4O4
Space group C2/c (No. 15), 160 atoms in the conventional cell
Cell: a = 14.134 Å, b = 12.542 Å, c = 13.242 Å, β = 94.62 °
Re ×8 at 0.8998 0.7144 0.9294
Re ×8 at 0.7218 0.5638 0.0201
H ×8 at 0.8374 0.6129 0.9941
H ×8 at 0.8066 0.7967 0.9732
C ×8 at 0.9763 0.5945 0.8937
C ×8 at 0.9930 0.8106 0.8802
C ×8 at 0.9697 0.7204 0.0683
C ×8 at 0.8283 0.7083 0.7935
C ×8 at 0.6117 0.4890 0.0617
C ×8 at 0.7822 0.4279 0.9952
C ×8 at 0.6641 0.5720 0.8772
C ×8 at 0.7779 0.5661 0.1635
O ×8 at 0.0209 0.5224 0.8726
O ×8 at 0.0534 0.8623 0.8537
O ×8 at 0.0102 0.7206 0.1458
O ×8 at 0.7899 0.7044 0.7145
O ×8 at 0.0491 0.9399 0.0864
O ×8 at 0.8197 0.3492 0.9803
O ×8 at 0.6308 0.5783 0.7963
O ×8 at 0.8093 0.5669 0.2456
Volume 146.2 Å³ per formula unit, formation energy -6.89 eV per formula unit

### ReH3CSO6
Space group P-1 (No. 2), 96 atoms in the conventional cell
Cell: a = 5.685 Å, b = 12.762 Å, c = 16.300 Å, α = 102.00 °, β = 95.84 °, γ = 99.01 °
Re ×2 at 0.7524 0.3816 0.9565
Re ×2 at 0.5965 0.1077 0.8148
Re ×2 at 0.8594 0.8930 0.6869
Re ×2 at 0.7413 0.6113 0.5622
H ×2 at 0.6529 0.1524 0.0207
H ×2 at 0.8212 0.0497 0.0365
H ×2 at 0.8937 0.1822 0.1062
H ×2 at 0.2472 0.3349 0.7313
H ×2 at 0.0317 0.3149 0.6377
H ×2 at 0.1154 0.4465 0.7081
H ×2 at 0.8423 0.6465 0.7788
H ×2 at 0.6570 0.6723 0.8615
H ×2 at 0.5903 0.5458 0.7841
H ×2 at 0.8592 0.8662 0.4700
H ×2 at 0.6256 0.8282 0.3811
H ×2 at 0.6580 0.9572 0.4538
C ×2 at 0.8292 0.1366 0.0415
C ×2 at 0.0885 0.3590 0.7032
C ×2 at 0.6616 0.6327 0.7959
C ×2 at 0.6766 0.8723 0.4468
S ×2 at 0.0371 0.1783 0.9774
S ×2 at 0.8519 0.3269 0.7586
S ×2 at 0.4723 0.6900 0.7334
S ×2 at 0.4757 0.8116 0.5050
O ×2 at 0.5464 0.4469 0.9169
O ×2 at 0.6585 0.3651 0.0488
O ×2 at 0.3499 0.1181 0.7517
O ×2 at 0.4808 0.0249 0.8748
O ×2 at 0.0711 0.8980 0.7688
O ×2 at 0.0151 0.9613 0.6252
O ×2 at 0.9325 0.6100 0.4893
O ×2 at 0.8624 0.5418 0.6280
O ×1 at 0.0000 0.5000 0.0000
O ×2 at 0.6108 0.2414 0.8923
O ×2 at 0.7134 0.0053 0.7391
O ×2 at 0.8726 0.7523 0.6267
O ×1 at 0.5000 0.5000 0.5000
O ×2 at 0.2665 0.1568 0.0061
O ×2 at 0.0444 0.2969 0.9838
O ×2 at 0.9464 0.1177 0.8887
O ×2 at 0.6368 0.3560 0.7235
O ×2 at 0.8291 0.2079 0.7535
O ×2 at 0.9388 0.3869 0.8479
O ×2 at 0.2403 0.6810 0.7599
O ×2 at 0.5917 0.8054 0.7446
O ×2 at 0.4623 0.6313 0.6438
O ×2 at 0.2357 0.8166 0.4730
O ×2 at 0.5186 0.6984 0.4960
O ×2 at 0.5403 0.8715 0.5950
Volume 141.4 Å³ per formula unit, formation energy -12.40 eV per formula unit

### Ru6H2C17O17
Space group P-1 (No. 2), 84 atoms in the conventional cell
Cell: a = 8.002 Å, b = 10.908 Å, c = 15.218 Å, α = 93.95 °, β = 97.30 °, γ = 109.33 °
H ×2 at 0.4303 0.7312 0.7611
H ×2 at 0.1677 0.7033 0.6330
Ru ×2 at 0.3003 0.7506 0.8471
Ru ×2 at 0.0423 0.4958 0.7904
Ru ×2 at 0.2618 0.9791 0.7798
Ru ×2 at 0.0217 0.7215 0.7097
Ru ×2 at 0.3954 0.8382 0.6736
Ru ×2 at 0.2789 0.5836 0.6789
C ×2 at 0.1608 0.7601 0.9382
C ×2 at 0.5048 0.8968 0.9029
C ×2 at 0.4070 0.6363 0.9038
C ×2 at 0.8619 0.3495 0.7208
C ×2 at 0.1443 0.3802 0.8438
C ×2 at 0.8962 0.4949 0.8806
C ×2 at 0.1974 0.0946 0.7061
C ×2 at 0.4667 0.1229 0.8317
C ×2 at 0.1201 0.0095 0.8654
C ×2 at 0.8420 0.5722 0.6389
C ×2 at 0.8715 0.7397 0.7929
C ×2 at 0.9635 0.8362 0.6293
C ×2 at 0.6292 0.9533 0.7114
C ×2 at 0.3604 0.9432 0.5849
C ×2 at 0.4628 0.7025 0.5946
C ×2 at 0.1368 0.4442 0.5944
C ×2 at 0.4142 0.4820 0.7166
O ×2 at 0.0830 0.7650 0.9955
O ×2 at 0.6335 0.9702 0.9438
O ×2 at 0.4905 0.5826 0.9397
O ×2 at 0.7524 0.2612 0.6799
O ×2 at 0.2060 0.3091 0.8745
O ×2 at 0.8114 0.4912 0.9359
O ×2 at 0.1597 0.1680 0.6649
O ×2 at 0.5882 0.2116 0.8635
O ×2 at 0.0346 0.0302 0.9149
O ×2 at 0.7294 0.4941 0.5912
O ×2 at 0.7749 0.7495 0.8401
O ×2 at 0.9163 0.8924 0.5767
O ×2 at 0.7747 0.0187 0.7373
O ×2 at 0.3349 0.0051 0.5305
O ×2 at 0.5457 0.6878 0.5411
O ×2 at 0.0450 0.3591 0.5429
O ×2 at 0.5002 0.4218 0.7419
Volume 617.3 Å³ per formula unit, formation energy -27.18 eV per formula unit